# Polymorphs of Rb3Hf (computed, ±3 kJ/mol)

1) Cmcm, 224.0 Å³ per formula unit, relative energy 4.2 kJ/mol; a = 8.575 Å, b = 14.888 Å, c = 7.019 Å
   Rb (0.263, 0.087, 0.250): 8 Rb at 4.06–4.51 Å, 4 Hf at 4.23–4.30 Å
   Rb (0.500, 0.325, 0.250): 8 Rb at 4.08–4.51 Å, 4 Hf at 4.22–4.29 Å
   Hf (0.500, 0.167, 0.750): 12 Rb at 4.22–4.30 Å

2) I4/mmm, 222.4 Å³ per formula unit, relative energy 1.3 kJ/mol; a = 6.259 Å, c = 11.352 Å
   Rb (0.500, 0.000, 0.750): 8 Rb at 4.22–4.43 Å, 4 Hf at 4.22 Å
   Rb (0.500, 0.500, 0.000): 8 Rb at 4.22 Å, 4 Hf at 4.43 Å
   Hf (0.000, 0.000, 0.000): 12 Rb at 4.22–4.43 Å

3) Fm-3m, 225.0 Å³ per formula unit, relative energy 0.0 kJ/mol; a = 9.654 Å
   Rb (0.250, 0.250, 0.250): 10 Rb at 4.18–4.83 Å, 4 Hf at 4.18 Å
   Rb (0.000, 0.500, 0.000): 8 Rb at 4.18 Å, 6 Hf at 4.83 Å
   Hf (0.500, 0.000, 0.500): 14 Rb at 4.18–4.83 Å